Relaxed crystal structure (calculated, ±3 kJ/mol per atom)

KNaICl
Space group P4/mmm (No. 123), 4 atoms in the conventional cell
Cell: a = 4.420 Å, c = 6.680 Å
K ×1 at 0.0000 0.0000 0.5000; neighbours 4 Cl at 3.13 Å, 2 I at 3.34 Å
Na ×1 at 0.5000 0.5000 0.0000; neighbours 4 I at 3.13 Å, 2 Cl at 3.34 Å
I ×1 at 0.0000 0.0000 0.0000; neighbours 4 Na at 3.13 Å, 2 K at 3.34 Å
Cl ×1 at 0.5000 0.5000 0.5000; neighbours 4 K at 3.13 Å, 2 Na at 3.34 Å
Volume 130.5 Å³ per formula unit, formation energy -709 kJ/mol